Crystal structures (calculated, from a machine-learned potential, ±0.05 eV/atom)

### Mo2Re3
Space group Cmm2 (No. 35), 60 atoms in the conventional cell
Cell: a = 13.478 Å, b = 13.491 Å, c = 5.007 Å
Re ×4; neighbours 5 Mo at 2.62–3.19 Å, 10 Re at 2.66–3.20 Å
Re ×4; neighbours 6 Mo at 2.62–3.07 Å, 9 Re at 2.68–3.22 Å
Re ×8; neighbours 6 Mo at 2.58–2.81 Å, 6 Re at 2.61–2.98 Å
Re ×8; neighbours 6 Mo at 2.57–2.75 Å, 6 Re at 2.63–2.97 Å
Re ×4; neighbours 9 Re at 2.50–3.22 Å, 5 Mo at 2.77–3.00 Å
Re ×4; neighbours 7 Mo at 2.50–3.01 Å, 7 Re at 2.75–3.20 Å
Re ×4; neighbours 9 Re at 2.50–3.19 Å, 5 Mo at 2.76–2.99 Å
Mo ×8; neighbours 8 Re at 2.62–3.00 Å, 6 Mo at 2.64–3.13 Å
Mo ×8; neighbours 8 Re at 2.62–3.01 Å, 6 Mo at 2.64–3.13 Å
Mo ×2; neighbours 10 Re at 2.58–2.84 Å, 2 Mo at 2.79 Å
Mo ×2; neighbours 12 Re at 2.57–2.84 Å
Mo ×4; neighbours 9 Re at 2.50–3.19 Å, 5 Mo at 2.79–3.00 Å
Volume 75.9 Å³ per formula unit, formation energy 0.088 eV/atom

### Li6Nd6SbTe3O24
Space group C2/c (No. 15), 160 atoms in the conventional cell
Cell: a = 17.629 Å, b = 12.478 Å, c = 12.475 Å, β = 134.94 °
Li ×8; neighbours 4 O at 1.90–1.92 Å
Li ×4; neighbours 4 O at 1.91 Å
Li ×8; neighbours 4 O at 1.89–1.92 Å
Li ×4; neighbours 4 O at 1.90–1.92 Å
Nd ×4; neighbours 8 O at 2.40–2.52 Å
Nd ×8; neighbours 8 O at 2.36–2.56 Å
Nd ×8; neighbours 8 O at 2.35–2.54 Å
Nd ×4; neighbours 8 O at 2.36–2.54 Å
Sb ×4; neighbours 6 O at 1.99 Å
Te ×4; neighbours 6 O at 1.92 Å
Te ×4; neighbours 6 O at 1.92 Å
Te ×4; neighbours 6 O at 1.92 Å
O ×8; neighbours 1 Te at 1.92 Å, 1 Li at 1.92 Å, 2 Nd at 2.42–2.54 Å
O ×8; neighbours 1 Li at 1.92 Å, 1 Te at 1.92 Å, 2 Nd at 2.41–2.56 Å
O ×8; neighbours 1 Li at 1.92 Å, 1 Te at 1.92 Å, 2 Nd at 2.43–2.51 Å
O ×8; neighbours 1 Te at 1.92 Å, 1 Li at 1.92 Å, 2 Nd at 2.42–2.53 Å
O ×8; neighbours 1 Li at 1.91 Å, 1 Te at 1.92 Å, 2 Nd at 2.42–2.52 Å
O ×8; neighbours 1 Li at 1.92 Å, 1 Te at 1.93 Å, 2 Nd at 2.40–2.53 Å
O ×8; neighbours 1 Li at 1.90 Å, 1 Sb at 1.99 Å, 2 Nd at 2.36–2.44 Å
O ×8; neighbours 1 Li at 1.91 Å, 1 Te at 1.92 Å, 2 Nd at 2.42–2.53 Å
O ×8; neighbours 1 Li at 1.91 Å, 1 Te at 1.92 Å, 2 Nd at 2.41–2.52 Å
O ×8; neighbours 1 Li at 1.92 Å, 1 Te at 1.92 Å, 2 Nd at 2.41–2.54 Å
O ×8; neighbours 1 Li at 1.89 Å, 1 Sb at 1.99 Å, 2 Nd at 2.36–2.45 Å
O ×8; neighbours 1 Li at 1.90 Å, 1 Sb at 1.99 Å, 2 Nd at 2.35–2.48 Å
Volume 485.7 Å³ per formula unit, formation energy -2.594 eV/atom